# Crystal structures (calculated, from a machine-learned potential, ±0.03 eV/atom)

### KLi2SbP2O8
Space group P1 (No. 1), 84 atoms in the conventional cell
Cell: a = 9.954 Å, b = 9.970 Å, c = 13.367 Å, α = 68.66 °, β = 79.00 °, γ = 61.27 °
K: neighbours 8 to 11 O at 2.51–3.48 Å
Li: neighbours 4 to 5 O at 1.80–2.14 Å
Sb: neighbours 3 to 4 O at 1.97–2.39 Å
P: neighbours 4 O at 1.49–1.61 Å
O: neighbours 1 P at 1.49–1.61 Å, 0 to 2 Li at 1.80–2.14 Å, 0 to 2 K at 2.51–3.48 Å, 0 to 1 Sb at 1.97–2.39 Å
Volume 180.5 Å³ per formula unit, formation energy -2.383 eV/atom

---

### KLiSbP2O8
Space group P1 (No. 1), 39 atoms in the conventional cell
Cell: a = 4.848 Å, b = 8.668 Å, c = 12.797 Å, α = 107.44 °, β = 100.77 °, γ = 91.14 °
K ×1 at 0.1692 0.5455 0.3580; neighbours 10 O at 2.65–3.54 Å
K ×1 at 0.5073 0.4925 0.9853; neighbours 10 O at 2.69–3.52 Å
K ×1 at 0.7894 0.4868 0.6623; neighbours 10 O at 2.62–3.52 Å
Li ×1 at 0.0397 0.3576 0.0941; neighbours 4 O at 1.78–2.15 Å
Li ×1 at 0.9686 0.6375 0.8931; neighbours 4 O at 1.87–1.95 Å
Li ×1 at 0.7169 0.3876 0.4343; neighbours 4 O at 1.83–1.97 Å
Sb ×1 at 0.3450 0.0101 0.6644; neighbours 6 O at 1.93–1.98 Å
Sb ×1 at 0.6612 0.9604 0.3129; neighbours 5 O at 1.96–2.10 Å
Sb ×1 at 0.9882 0.0196 0.0100; neighbours 3 O at 2.02–2.11 Å
P ×1 at 0.0678 0.7262 0.1587; neighbours 4 O at 1.51–1.57 Å
P ×1 at 0.2129 0.2159 0.4828; neighbours 4 O at 1.50–1.59 Å
P ×1 at 0.4412 0.8026 0.8406; neighbours 4 O at 1.50–1.59 Å
P ×1 at 0.5848 0.2305 0.1808; neighbours 4 O at 1.49–1.57 Å
P ×1 at 0.7557 0.7922 0.5133; neighbours 4 O at 1.49–1.56 Å
P ×1 at 0.9375 0.2261 0.8231; neighbours 4 O at 1.49–1.55 Å
O ×1 at 0.8721 0.1952 0.9289; neighbours 1 P at 1.54 Å, 1 Sb at 2.11 Å, 1 Li at 2.15 Å, 1 K at 3.14 Å
O ×1 at 0.6839 0.1644 0.7235; neighbours 1 P at 1.55 Å, 1 Sb at 1.98 Å, 1 K at 3.18 Å
O ×1 at 0.5035 0.8991 0.5346; neighbours 1 P at 1.56 Å, 1 Sb at 1.95 Å, 1 K at 3.38 Å
O ×1 at 0.5794 0.9367 0.9518; neighbours 1 P at 1.56 Å, 1 Sb at 2.02 Å
O ×1 at 0.5145 0.8655 0.7433; neighbours 1 P at 1.59 Å, 1 Sb at 1.94 Å, 1 K at 3.50 Å
O ×1 at 0.9572 0.5604 0.1550; neighbours 1 P at 1.51 Å, 1 Li at 1.78 Å, 2 K at 2.65–2.69 Å
O ×1 at 0.0968 0.3794 0.5055; neighbours 1 P at 1.50 Å, 1 Li at 1.91 Å, 3 K at 2.68–3.52 Å
O ×1 at 0.5787 0.6471 0.8344; neighbours 1 P at 1.50 Å, 1 Li at 1.91 Å, 2 K at 2.62–2.72 Å
O ×1 at 0.1725 0.1518 0.5839; neighbours 1 P at 1.59 Å, 1 Sb at 1.93 Å, 1 K at 3.47 Å
O ×1 at 0.0426 0.0941 0.3727; neighbours 1 P at 1.56 Å, 1 Sb at 2.05 Å
O ×1 at 0.8675 0.1923 0.1381; neighbours 1 P at 1.57 Å, 1 Li at 1.92 Å, 1 Sb at 2.05 Å, 1 K at 3.54 Å
O ×1 at 0.1944 0.1292 0.7955; neighbours 1 P at 1.55 Å, 1 Sb at 1.96 Å, 1 K at 3.46 Å
O ×1 at 0.8423 0.8502 0.1886; neighbours 1 P at 1.57 Å, 1 Sb at 1.96 Å, 1 K at 3.52 Å
O ×1 at 0.1279 0.7877 0.8333; neighbours 1 P at 1.50 Å, 1 Li at 1.91 Å, 1 K at 3.06 Å
O ×1 at 0.0073 0.8600 0.6128; neighbours 1 P at 1.55 Å, 1 Sb at 1.95 Å
O ×1 at 0.8366 0.8119 0.4069; neighbours 1 P at 1.54 Å, 1 Sb at 2.10 Å, 1 K at 2.83 Å
O ×1 at 0.6442 0.3708 0.2858; neighbours 1 P at 1.49 Å, 1 Li at 1.83 Å, 2 K at 2.78–2.92 Å
O ×1 at 0.6772 0.6201 0.5009; neighbours 1 P at 1.49 Å, 1 Li at 1.97 Å, 3 K at 2.63–3.23 Å
O ×1 at 0.0012 0.4040 0.8465; neighbours 1 P at 1.49 Å, 1 Li at 1.95 Å, 3 K at 2.69–3.21 Å
O ×1 at 0.4743 0.0735 0.2014; neighbours 1 P at 1.56 Å, 1 Sb at 2.05 Å
O ×1 at 0.3710 0.2598 0.0869; neighbours 1 P at 1.52 Å, 1 Li at 1.84 Å, 1 K at 2.83 Å
O ×1 at 0.5196 0.2213 0.4737; neighbours 1 P at 1.51 Å, 1 Li at 1.95 Å, 1 K at 2.86 Å
O ×1 at 0.3388 0.7770 0.2519; neighbours 1 P at 1.56 Å, 1 Sb at 2.07 Å, 1 K at 2.92 Å
O ×1 at 0.1190 0.7283 0.0463; neighbours 1 P at 1.51 Å, 1 Li at 1.87 Å, 2 K at 2.84–3.39 Å
Volume 167.4 Å³ per formula unit, formation energy -2.315 eV/atom

---

### K2LiTa6P3O24
Space group P1 (No. 1), 36 atoms in the conventional cell
Cell: a = 8.361 Å, b = 8.363 Å, c = 8.368 Å, α = 104.23 °, β = 104.21 °, γ = 103.76 °
K ×1 at 0.1055 0.4118 0.7273; neighbours 7 O at 2.94–3.36 Å
K ×1 at 0.6027 0.9055 0.2949; neighbours 8 O at 3.00–3.31 Å
Li ×1 at 0.5829 0.5780 0.5807; neighbours 3 O at 2.01–2.02 Å
Ta ×1 at 0.1578 0.0336 0.3504; neighbours 6 O at 1.86–2.07 Å
Ta ×1 at 0.3554 0.1613 0.0390; neighbours 6 O at 1.86–2.07 Å
Ta ×1 at 0.8423 0.6504 0.9673; neighbours 6 O at 1.87–2.18 Å
Ta ×1 at 0.0352 0.3532 0.1604; neighbours 6 O at 1.86–2.06 Å
Ta ×1 at 0.9722 0.8448 0.6540; neighbours 6 O at 1.85–2.20 Å
Ta ×1 at 0.6522 0.9714 0.8428; neighbours 6 O at 1.86–2.19 Å
P ×1 at 0.4957 0.2759 0.7248; neighbours 4 O at 1.52 Å
P ×1 at 0.7249 0.5028 0.2757; neighbours 4 O at 1.52–1.54 Å
P ×1 at 0.2777 0.7238 0.4992; neighbours 4 O at 1.52 Å
O ×1 at 0.4934 0.0212 0.9677; neighbours 2 Ta at 1.92–1.94 Å, 1 K at 3.12 Å
O ×1 at 0.8432 0.1519 0.0047; neighbours 2 Ta at 1.86–1.93 Å
O ×1 at 0.5803 0.1325 0.7084; neighbours 1 P at 1.53 Å, 1 Ta at 2.06 Å
O ×1 at 0.3184 0.0674 0.2120; neighbours 2 Ta at 1.86–1.99 Å, 1 K at 3.02 Å
O ×1 at 0.4206 0.2949 0.8745; neighbours 1 P at 1.52 Å, 1 Ta at 2.07 Å, 1 K at 3.10 Å
O ×1 at 0.3465 0.2339 0.5567; neighbours 1 P at 1.53 Å, 1 Ta at 2.06 Å, 1 K at 3.18 Å
O ×1 at 0.6287 0.4506 0.7524; neighbours 1 P at 1.54 Å, 1 Li at 2.01 Å, 1 Ta at 2.18 Å
O ×1 at 0.0625 0.2059 0.3128; neighbours 2 Ta at 1.86–1.99 Å, 1 K at 3.36 Å
O ×1 at 0.8763 0.4302 0.2957; neighbours 1 P at 1.52 Å, 1 Ta at 2.06 Å
O ×1 at 0.5556 0.3561 0.2313; neighbours 1 P at 1.53 Å, 1 Ta at 2.03 Å
O ×1 at 0.2032 0.3104 0.0616; neighbours 2 Ta at 1.86–1.99 Å, 1 K at 3.10 Å
O ×1 at 0.9616 0.4877 0.0146; neighbours 2 Ta at 1.93 Å, 1 K at 2.94 Å
O ×1 at 0.9261 0.6783 0.7834; neighbours 2 Ta at 1.88–1.99 Å, 1 K at 2.98 Å
O ×1 at 0.7490 0.6370 0.4495; neighbours 1 P at 1.54 Å, 1 Li at 2.02 Å, 1 Ta at 2.20 Å, 1 K at 3.19 Å
O ×1 at 0.7108 0.5907 0.1350; neighbours 1 P at 1.53 Å, 1 Ta at 2.07 Å, 1 K at 3.09 Å
O ×1 at 0.6862 0.7916 0.9297; neighbours 2 Ta at 1.87–1.98 Å, 1 K at 3.27 Å
O ×1 at 0.2331 0.5525 0.3537; neighbours 1 P at 1.53 Å, 1 Ta at 2.04 Å
O ×1 at 0.4547 0.7517 0.6300; neighbours 1 P at 1.54 Å, 1 Li at 2.02 Å, 1 Ta at 2.19 Å
O ×1 at 0.1381 0.7098 0.5881; neighbours 1 P at 1.53 Å, 1 Ta at 2.08 Å, 1 K at 2.98 Å
O ×1 at 0.7902 0.9314 0.6831; neighbours 2 Ta at 1.88–1.99 Å, 1 K at 3.17 Å
O ×1 at 0.2953 0.8723 0.4228; neighbours 1 P at 1.52 Å, 1 Ta at 2.07 Å, 1 K at 3.00 Å
O ×1 at 0.1515 0.0039 0.8464; neighbours 2 Ta at 1.85–1.94 Å
O ×1 at 0.0058 0.8443 0.1469; neighbours 2 Ta at 1.87–1.92 Å
O ×1 at 0.0176 0.9606 0.4884; neighbours 2 Ta at 1.94 Å, 1 K at 3.31 Å
Volume 521.4 Å³ per formula unit, formation energy -2.900 eV/atom

---

### K4Li5Ti8P8O40
Space group P1 (No. 1), 65 atoms in the conventional cell
Cell: a = 6.389 Å, b = 10.544 Å, c = 12.650 Å, α = 89.99 °, β = 89.61 °, γ = 89.53 °
K: neighbours 7 to 10 O at 2.59–3.53 Å
Li: neighbours 4 O at 1.93–2.27 Å
Ti: neighbours 6 O at 1.69–2.25 Å
P: neighbours 4 O at 1.52–1.56 Å
O: neighbours 0 to 1 P at 1.52–1.56 Å, 0 to 2 Li at 1.93–2.27 Å, 1 to 2 Ti at 1.69–2.25 Å, 0 to 2 K at 2.59–3.53 Å
Volume 852.2 Å³ per formula unit, formation energy -2.856 eV/atom

---

### K2LiVPO6
Space group P2_1/c (No. 14), 44 atoms in the conventional cell
Cell: a = 5.874 Å, b = 13.415 Å, c = 8.890 Å, β = 113.95 °
K ×4 at 0.8219 0.8996 0.3895; neighbours 7 O at 2.55–3.33 Å
K ×4 at 0.8865 0.6341 0.5221; neighbours 8 O at 2.66–3.42 Å
Li ×4 at 0.3493 0.4786 0.8362; neighbours 4 O at 1.94–2.13 Å
V ×4 at 0.5747 0.2095 0.4342; neighbours 4 O at 1.66–1.94 Å
P ×4 at 0.2277 0.8862 0.7864; neighbours 4 O at 1.53–1.57 Å
O ×4 at 0.6998 0.7453 0.2063; neighbours 1 V at 1.66 Å, 3 K at 2.55–2.97 Å
O ×4 at 0.5416 0.0577 0.2053; neighbours 1 P at 1.53 Å, 1 Li at 1.98 Å, 2 K at 2.71–2.78 Å
O ×4 at 0.4212 0.6048 0.9533; neighbours 1 V at 1.72 Å, 2 Li at 1.94–2.13 Å, 2 K at 2.64–3.33 Å
O ×4 at 0.1658 0.8058 0.6468; neighbours 1 P at 1.57 Å, 1 V at 1.94 Å, 2 K at 2.67–2.78 Å
O ×4 at 0.2737 0.8303 0.9479; neighbours 1 P at 1.54 Å, 1 V at 1.94 Å, 2 K at 2.66–3.42 Å
O ×4 at 0.0064 0.9563 0.7481; neighbours 1 P at 1.53 Å, 1 Li at 1.94 Å, 4 K at 2.69–3.05 Å
Volume 160.0 Å³ per formula unit, formation energy -2.478 eV/atom

---

### KLiZnP2O7
Space group Pc (No. 7), 48 atoms in the conventional cell
Cell: a = 12.307 Å, b = 5.021 Å, c = 10.073 Å, β = 91.51 °
K ×2 at 0.9992 0.9966 0.7664; neighbours 10 O at 2.78–3.52 Å
K ×2 at 0.5022 0.5056 0.9734; neighbours 10 O at 2.73–3.50 Å
Li ×2 at 0.2501 0.9833 0.9707; neighbours 4 O at 1.89–1.95 Å
Li ×2 at 0.7511 0.9511 0.9631; neighbours 4 O at 1.90–1.95 Å
Zn ×2 at 0.7488 0.4492 0.7716; neighbours 4 O at 1.93–1.96 Å
Zn ×2 at 0.2497 0.4825 0.7617; neighbours 4 O at 1.93–1.97 Å
P ×2 at 0.1137 0.4902 0.5083; neighbours 4 O at 1.49–1.61 Å
P ×2 at 0.3861 0.0140 0.7194; neighbours 4 O at 1.49–1.62 Å
P ×2 at 0.8801 0.5598 0.5272; neighbours 4 O at 1.50–1.61 Å
P ×2 at 0.6197 0.9458 0.7013; neighbours 4 O at 1.49–1.61 Å
O ×2 at 0.5113 0.0618 0.7653; neighbours 2 P at 1.61 Å, 2 K at 3.06–3.50 Å
O ×2 at 0.3244 0.1606 0.8273; neighbours 1 P at 1.53 Å, 1 Li at 1.94 Å, 1 Zn at 1.97 Å, 1 K at 3.13 Å
O ×2 at 0.7884 0.4188 0.4496; neighbours 1 P at 1.53 Å, 1 Li at 1.92 Å, 1 Zn at 1.96 Å
O ×2 at 0.1739 0.3315 0.4034; neighbours 1 P at 1.53 Å, 1 Li at 1.95 Å, 1 Zn at 1.96 Å, 1 K at 3.01 Å
O ×2 at 0.6201 0.0182 0.5576; neighbours 1 P at 1.49 Å, 1 Li at 1.90 Å, 2 K at 2.91–3.11 Å
O ×2 at 0.6184 0.6462 0.7266; neighbours 1 P at 1.53 Å, 1 Zn at 1.93 Å, 2 K at 2.99 Å
O ×2 at 0.3664 0.1338 0.5852; neighbours 1 P at 1.49 Å, 1 Li at 1.91 Å, 1 K at 2.73 Å
O ×2 at 0.7114 0.0743 0.7846; neighbours 1 P at 1.53 Å, 1 Zn at 1.94 Å, 1 Li at 1.95 Å
O ×2 at 0.9883 0.4319 0.4680; neighbours 2 P at 1.61 Å, 2 K at 2.96–3.52 Å
O ×2 at 0.8806 0.4815 0.6733; neighbours 1 P at 1.52 Å, 1 Zn at 1.93 Å, 2 K at 2.98–3.10 Å
O ×2 at 0.1317 0.3685 0.6453; neighbours 1 P at 1.52 Å, 1 Zn at 1.93 Å, 1 K at 2.78 Å
O ×2 at 0.3703 0.7146 0.7255; neighbours 1 P at 1.52 Å, 1 Zn at 1.93 Å, 2 K at 3.12–3.24 Å
O ×2 at 0.1333 0.7832 0.5026; neighbours 1 P at 1.49 Å, 1 Li at 1.89 Å, 2 K at 3.07–3.34 Å
O ×2 at 0.8807 0.8538 0.5036; neighbours 1 P at 1.50 Å, 1 Li at 1.91 Å, 2 K at 2.93–3.07 Å
Volume 155.6 Å³ per formula unit, formation energy -2.533 eV/atom

---

### KLiSO4
Space group P6_3 (No. 173), 14 atoms in the conventional cell
Cell: a = 5.080 Å, c = 8.638 Å
K ×2 at 0.0000 0.0000 0.4899; neighbours 9 O at 2.81–2.95 Å
Li ×2 at 0.6667 0.3333 0.3026; neighbours 4 O at 1.90–1.91 Å
S ×2 at 0.6667 0.3333 0.6924; neighbours 4 O at 1.47 Å
O ×6 at 0.6647 0.0582 0.7477; neighbours 1 S at 1.47 Å, 1 Li at 1.91 Å, 2 K at 2.81–2.91 Å
O ×2 at 0.6667 0.3333 0.5220; neighbours 1 S at 1.47 Å, 1 Li at 1.90 Å, 3 K at 2.95 Å
Volume 96.5 Å³ per formula unit, formation energy -2.160 eV/atom

---

### KLiSO4
Space group Cc (No. 9), 28 atoms in the conventional cell
Cell: a = 5.058 Å, b = 8.841 Å, c = 8.632 Å, β = 90.20 °
K ×4 at 0.0347 0.0022 0.4949; neighbours 9 O at 2.78–3.03 Å
Li ×4 at 0.0348 0.3325 0.3081; neighbours 4 O at 1.89–1.92 Å
S ×4 at 0.5347 0.1667 0.1977; neighbours 4 O at 1.47 Å
O ×4 at 0.8143 0.1671 0.2459; neighbours 1 S at 1.47 Å, 1 Li at 1.91 Å, 2 K at 2.82–2.86 Å
O ×4 at 0.4038 0.0285 0.2538; neighbours 1 S at 1.47 Å, 1 Li at 1.91 Å, 2 K at 2.81–2.92 Å
O ×4 at 0.0206 0.3302 0.5274; neighbours 1 S at 1.47 Å, 1 Li at 1.89 Å, 3 K at 2.90–3.03 Å
O ×4 at 0.9000 0.1986 0.7591; neighbours 1 S at 1.47 Å, 1 Li at 1.92 Å, 2 K at 2.78–2.95 Å
Volume 96.5 Å³ per formula unit, formation energy -2.160 eV/atom